Lowest-energy products of mixtures of solids, 0 K (calculated, from a machine-learned potential)

2 Ga2Se3 + 11 Pt ⟶ 4 Pt2Ga + 3 PtSe2
Formation energies (kJ/mol): Ga2Se3 −358.1; Pt 0.0; Pt2Ga −166.2; PtSe2 −113.5.
ΔE = 4×(−166.2) + 3×(−113.5) − 2×(−358.1) − 11×(0.0) ≈ −289 ± 80 kJ/mol

4 SbBr3 + 3 Th ⟶ 4 Sb + 3 ThBr4
Formation energies (kJ/mol): SbBr3 −251.1; Th 0.0; Sb 0.0; ThBr4 −946.4.
ΔE = 4×(0.0) + 3×(−946.4) − 4×(−251.1) − 3×(0.0) ≈ −1835 ± 40 kJ/mol

Sb2S3 + 3 Pd ⟶ PdS + 2 PdSbS
Formation energies (kJ/mol): Sb2S3 −147; Pd 0; PdS −85; PdSbS −133.
ΔE = 1×(−85) + 2×(−133) − 1×(−147) − 3×(0) = −204 ± 30 kJ/mol

PdS + Ag2S: no products of lower energy found

AlCl3 + CCl3: no products of lower energy found

Ga2Se3 + TiSe2: no products of lower energy found

3 B2O3 + Bi2O3 ⟶ 2 BiB3O6
Formation energies (kJ/mol): B2O3 −1294.8; Bi2O3 −571.5; BiB3O6 −2296.8.
ΔE = 2×(−2296.8) − 3×(−1294.8) − 1×(−571.5) ≈ −138 ± 30 kJ/mol

ZrO2 + Rh2O3: no products of lower energy found

SiBr4 + BiBr3: no products of lower energy found

Rh2Se3 + HfSe2: no products of lower energy found

* * *

Bond lengths by coordination number

- Ga(III)–Se: neighbours 4, average length, median 2.41 Å, average length, middle 80% 2.39–2.43 Å, crystals 33, example K5GaSe4

* * *

Crystal structures (±0.05 eV per atom)

### ZnGaPSe
Space group R3m (No. 160), 12 atoms in the conventional cell
Cell: a = 3.905 Å, c = 19.370 Å
Zn ×3 at 0.6667 0.3333 0.3286
Ga ×3 at 0.3333 0.6667 0.1705
P ×3 at 0.6667 0.3333 0.2073
Se ×3 at 0.3333 0.6667 0.0436
Volume 85.3 Å³ per formula unit, formation energy -2.74 eV per formula unit

---

### Lu3Ni2Ge3
Space group Cmcm (No. 63), 32 atoms in the conventional cell
Cell: a = 4.119 Å, b = 10.035 Å, c = 13.715 Å
Lu ×8 at 0.0000 0.4136 0.6096
Lu ×4 at 0.5000 0.3647 0.2500
Ni ×8 at 0.5000 0.2033 0.5994
Ge ×8 at 0.0000 0.1213 0.5384
Ge ×4 at 0.5000 0.3392 0.7500
Volume 141.7 Å³ per formula unit, formation energy -7.21 eV per formula unit

---

### FeOF
Space group P-1 (No. 2), 48 atoms in the conventional cell
Cell: a = 6.058 Å, b = 9.245 Å, c = 9.245 Å, α = 90.40 °, β = 90.02 °, γ = 90.10 °
Fe ×2 at 0.9816 0.2396 0.7389
Fe ×2 at 0.5160 0.2605 0.7603
Fe ×2 at 0.0012 0.7511 0.7489
Fe ×2 at 0.5015 0.7492 0.7509
Fe ×2 at 0.7315 0.4808 0.0166
Fe ×2 at 0.7753 0.0116 0.9882
Fe ×2 at 0.7752 0.4892 0.5108
Fe ×2 at 0.7668 0.9836 0.5187
O ×2 at 0.2558 0.6608 0.8409
O ×2 at 0.7479 0.1527 0.8467
O ×2 at 0.4953 0.4021 0.9030
O ×2 at 0.0002 0.8996 0.8980
O ×2 at 0.2524 0.6526 0.3481
O ×2 at 0.2597 0.1585 0.3399
O ×2 at 0.9998 0.3979 0.3996
O ×2 at 0.9959 0.9032 0.4027
F ×2 at 0.7489 0.6438 0.8534
F ×2 at 0.2518 0.1517 0.8477
F ×2 at 0.0041 0.4028 0.9030
F ×2 at 0.5006 0.9035 0.9056
F ×2 at 0.7481 0.6525 0.3479
F ×2 at 0.7367 0.1459 0.3567
F ×2 at 0.4997 0.4055 0.4034
F ×2 at 0.5047 0.9026 0.4021
Volume 32.4 Å³ per formula unit, formation energy -6.23 eV per formula unit

---

### C3H5Cl6F3O5SSb2
Space group P2_1/m (No. 11), 50 atoms in the conventional cell
Cell: a = 6.707 Å, b = 13.692 Å, c = 9.378 Å, β = 104.11 °
Sb ×4 at 0.6523 0.3656 0.2774
H ×4 at 0.1365 0.3143 0.3309
H ×2 at 0.3150 0.2500 0.5791
H ×4 at 0.0914 0.1852 0.5892
C ×2 at 0.0838 0.2500 0.3791
C ×2 at 0.1479 0.2500 0.5442
C ×2 at 0.9280 0.2500 0.9181
S ×2 at 0.6794 0.2500 0.9674
Cl ×4 at 0.6342 0.3857 0.5175
Cl ×4 at 0.3864 0.4667 0.1669
Cl ×4 at 0.9134 0.4762 0.2887
O ×2 at 0.8589 0.2500 0.3275
O ×2 at 0.4811 0.2500 0.2393
O ×4 at 0.6947 0.3394 0.0574
O ×2 at 0.5227 0.2500 0.8358
F ×2 at 0.0786 0.2500 0.0386
F ×4 at 0.9411 0.3289 0.8399
Volume 417.6 Å³ per formula unit, formation energy -23.98 eV per formula unit

---

### Ca10Al3Ti4Ta3Si10O50
Space group P-1 (No. 2), 80 atoms in the conventional cell
Cell: a = 5.391 Å, b = 7.019 Å, c = 24.799 Å, α = 84.68 °, β = 86.16 °, γ = 76.57 °
Ca ×2 at 0.1432 0.9851 0.7661
Ca ×2 at 0.5427 0.7877 0.5677
Ca ×2 at 0.9404 0.5860 0.3675
Ca ×2 at 0.3332 0.4133 0.1676
Ca ×2 at 0.7313 0.2029 0.9654
Ta ×2 at 0.6002 0.2011 0.6996
Ta ×1 at 0.0000 0.0000 0.5000
Ti ×2 at 0.8069 0.6124 0.0997
Ti ×2 at 0.7900 0.1164 0.0999
Al ×2 at 0.6035 0.6993 0.7005
Al ×1 at 0.0000 0.5000 0.5000
Si ×2 at 0.1543 0.5194 0.7634
Si ×2 at 0.5514 0.3226 0.5621
Si ×2 at 0.9489 0.1220 0.3622
Si ×2 at 0.3515 0.9167 0.1627
Si ×2 at 0.7585 0.7101 0.9641
O ×2 at 0.3206 0.7315 0.6523
O ×2 at 0.2427 0.3382 0.7230
O ×2 at 0.5051 0.9577 0.7130
O ×2 at 0.7177 0.5298 0.4523
O ×2 at 0.4956 0.2231 0.6230
O ×2 at 0.3762 0.6422 0.7621
O ×2 at 0.6402 0.1392 0.5229
O ×2 at 0.8288 0.7567 0.6380
O ×2 at 0.7082 0.1805 0.7765
O ×2 at 0.9003 0.7582 0.5127
O ×2 at 0.1153 0.3334 0.2516
O ×2 at 0.7016 0.4420 0.6869
O ×2 at 0.8942 0.0233 0.4233
O ×2 at 0.7742 0.4432 0.5622
O ×2 at 0.0382 0.9385 0.3231
O ×2 at 0.5099 0.1339 0.0506
O ×2 at 0.4414 0.7401 0.1226
O ×2 at 0.6937 0.3638 0.1135
O ×2 at 0.9190 0.9337 0.8514
O ×2 at 0.6989 0.6149 0.0245
O ×2 at 0.5661 0.0458 0.1635
O ×2 at 0.8421 0.5372 0.9224
O ×2 at 0.0249 0.1603 0.0363
O ×2 at 0.8977 0.5799 0.1760
O ×2 at 0.1000 0.1636 0.9140
Volume 907.9 Å³ per formula unit, formation energy -270.66 eV per formula unit

---

### Tl2Ta2HP7O24
Space group P2_1/m (No. 11), 72 atoms in the conventional cell
Cell: a = 5.126 Å, b = 18.339 Å, c = 10.765 Å, β = 95.71 °
Ta ×4 at 0.8063 0.9761 0.1948
Tl ×2 at 0.8149 0.2500 0.2743
Tl ×2 at 0.7417 0.7500 0.9796
P ×4 at 0.8291 0.8742 0.4664
P ×2 at 0.6160 0.7500 0.3310
P ×4 at 0.7317 0.4015 0.9558
P ×4 at 0.6625 0.9148 0.7023
H ×2 at 0.8191 0.2500 0.7264
O ×4 at 0.9331 0.3401 0.4751
O ×4 at 0.9815 0.4046 0.8859
O ×2 at 0.8489 0.7500 0.2621
O ×4 at 0.8586 0.9227 0.3539
O ×4 at 0.7469 0.4703 0.0409
O ×4 at 0.8811 0.9659 0.7592
O ×4 at 0.7031 0.3333 0.0246
O ×4 at 0.6763 0.9238 0.5546
O ×4 at 0.6881 0.8384 0.7423
O ×4 at 0.6025 0.8173 0.4213
O ×2 at 0.6407 0.2500 0.7544
O ×4 at 0.5971 0.4522 0.2784
O ×4 at 0.4991 0.9172 0.1459
Volume 503.5 Å³ per formula unit, formation energy -86.71 eV per formula unit

* * *

Polymorphs of MnGa2Se4 (±1.1 kcal/mol)

a) I-42m, 171.0 Å³ per formula unit, energy above the lowest 2.1 kcal/mol; a = 5.436 Å, c = 11.571 Å
   Mn (0.000, 0.000, 0.500): 4 Se at 2.54 Å
   Ga (0.000, 0.500, 0.250): 4 Se at 2.42 Å
   Se (0.228, 0.228, 0.124): 2 Ga at 2.42 Å, 1 Mn at 2.54 Å
b) I-4, 172.2 Å³ per formula unit, energy above the lowest 0.0 kcal/mol; a = 5.656 Å, c = 10.764 Å
   Mn (0.500, 0.500, 0.500): 4 Se at 2.55 Å
   Ga (0.000, 0.000, 0.500): 4 Se at 2.41 Å
   Ga (0.000, 0.500, 0.750): 4 Se at 2.41 Å
   Se (0.270, 0.748, 0.864): 2 Ga at 2.41 Å, 1 Mn at 2.55 Å

* * *

Polymorphs of Ga2Se3 (±0.8 kcal/mol)

1) Cc, 121.1 Å³ per formula unit, energy above the lowest 0.0 kcal/mol; a = 6.636 Å, b = 11.628 Å, c = 6.626 Å, β = 108.7 °
   Ga (0.031, 0.247, 0.504): 4 Se at 2.34–2.45 Å
   Ga (0.500, 0.085, 0.501): 4 Se at 2.33–2.45 Å
   Se (0.668, 0.079, 0.888): 3 Ga at 2.44 Å
   Se (0.130, 0.081, 0.361): 2 Ga at 2.33 Å
   Se (0.641, 0.261, 0.393): 3 Ga at 2.44 Å

2) Cc, 133.4 Å³ per formula unit, energy above the lowest 44.6 kcal/mol; a = 12.118 Å, b = 7.500 Å, c = 6.476 Å, β = 114.9 °
   Ga (0.030, 0.762, 0.274): 3 Se at 2.88–3.00 Å
   Ga (0.778, 0.841, 0.587): 4 Se at 2.37–2.45 Å
   Se (0.447, 0.858, 0.128): 1 Se at 2.38 Å, 2 Ga at 2.45–3.00 Å
   Se (0.787, 0.863, 0.966): 4 Ga at 2.37–2.97 Å
   Se (0.102, 0.843, 0.859): 1 Se at 2.38 Å, 1 Ga at 2.45 Å

3) Imm2, 121.4 Å³ per formula unit, energy above the lowest 0.8 kcal/mol; a = 3.820 Å, b = 11.500 Å, c = 5.528 Å
   Ga (0.000, 0.660, 0.009): 4 Se at 2.33–2.45 Å
   Se (0.500, 0.658, 0.731): 3 Ga at 2.43–2.45 Å
   Se (0.500, 0.000, 0.769): 2 Ga at 2.33 Å

* * *

Reaction energies between solids at 0 K

Ga2Se3 + Nd2S3 → Ga2S3 + Nd2Se3   10 ± 7 kcal/mol
6 LiF + Nd2Te3 → 3 Li2Te + 2 NdF3   26 ± 12 kcal/mol
6 AgCl + Gd2S3 → 3 Ag2S + 2 GdCl3   -48 ± 9 kcal/mol

* * *

Ga2Se3 + Y2Te3 ⟶ Ga2Te3 + Y2Se3   -0.90 ± 0.3 eV
3 SrCl2 + Y2Se3 ⟶ 3 SrSe + 2 YCl3   1.63 ± 0.4 eV
6 NaBr + Lu2O3 ⟶ 3 Na2O + 2 LuBr3   13.16 ± 0.3 eV
3 Li2Se + Y2Te3 ⟶ 3 Li2Te + Y2Se3   -0.30 ± 0.4 eV
Rb2O + 2 CsF ⟶ 2 RbF + Cs2O   -0.21 ± 0.12 eV
LaN + LuI3 ⟶ LaI3 + LuN   -2.38 ± 0.2 eV
K2S + BeF2 ⟶ 2 KF + BeS   0.04 ± 0.14 eV
2 KBr + CdF2 ⟶ 2 KF + CdBr2   0.39 ± 0.05 eV
3 BeO + 2 LaN ⟶ Be3N2 + La2O3   -0.17 ± 0.3 eV
4 ScF3 + 3 HfCl4 ⟶ 4 ScCl3 + 3 HfF4   -0.07 ± 0.2 eV

* * *

Ga2Se3 + 2 NdI3 -> 2 GaI3 + Nd2Se3
Formation energies (kcal/mol): Ga2Se3 −86; NdI3 −142; GaI3 −54; Nd2Se3 −254.
ΔE = 2×(−54) + 1×(−254) − 1×(−86) − 2×(−142) = 8 ± 9 kcal/mol

3 Li2O + 2 GdBr3 -> 6 LiBr + Gd2O3
Formation energies (kcal/mol): Li2O −143.633; GdBr3 −193.758; LiBr −82.385; Gd2O3 −439.558.
ΔE = 6×(−82.385) + 1×(−439.558) − 3×(−143.633) − 2×(−193.758) ≈ −115 ± 7 kcal/mol

4 LiF + HfI4 -> 4 LiI + HfF4
Formation energies (kcal/mol): LiF −148; HfI4 −119; LiI −65; HfF4 −464.
ΔE = 4×(−65) + 1×(−464) − 4×(−148) − 1×(−119) = −13 ± 2 kcal/mol